Crystal structure (computed, ±0.04 eV/atom)

### Cu2U6Se13
Space group C2/c (No. 15), 84 atoms in the conventional cell
Cell: a = 10.762 Å, b = 12.917 Å, c = 14.873 Å, β = 103.45 °
U ×8; neighbours 8 Se at 2.87–2.99 Å
U ×8; neighbours 8 Se at 2.83–3.03 Å
U ×8; neighbours 8 Se at 2.82–3.06 Å
Cu ×8; neighbours 4 Se at 2.35–2.66 Å
Se ×8; neighbours 1 Cu at 2.41 Å, 3 U at 2.83–2.99 Å
Se ×8; neighbours 4 U at 2.84–3.00 Å
Se ×8; neighbours 4 U at 2.86–3.03 Å
Se ×8; neighbours 2 Cu at 2.35–2.66 Å, 3 U at 2.92–2.98 Å
Se ×8; neighbours 1 Cu at 2.40 Å, 3 U at 2.82–2.90 Å
Se ×8; neighbours 4 U at 2.89–2.96 Å
Se ×4; neighbours 6 U at 2.99–3.06 Å
Volume 502.7 Å³ per formula unit, formation energy -1.386 eV/atom